## Mixtures of solids and their lowest-energy products at 0 K (computed, from a machine-learned potential)

CrN + P3N5: no products of lower energy found
CaO + MnO: no products of lower energy found

CrN + Si3N4: no products of lower energy found

Er2Se3 + In: no products of lower energy found

2 HBr + Mg = H2 + MgBr2
Formation energies (kJ/mol): HBr -56; Mg 0; H2 0; MgBr2 -512.
ΔE = 1×(0) + 1×(-512) − 2×(-56) − 1×(0) = -400 ± 30 kJ/mol

CrN + Nd → Cr + NdN   -45 ± 6 kcal/mol
HfCl4 + CCl4: no products of lower energy found
AgCl + Cs → Ag + CsCl   -76 ± 1.4 kcal/mol
Rb2Te + PbTe: no products of lower energy found
2 TmBr3 + 2 Sm → Tm + 2 SmBr2 + TmBr2   -85 ± 5 kcal/mol
EuS + IrS2: no products of lower energy found
Rh2Se3 + Sm2Se3: no products of lower energy found
FeCl2 + ErCl3: no products of lower energy found

## Relaxed crystal structure (±1.2 kcal/mol per atom)

Cr3N2
Space group Ia-3 (No. 206), 80 atoms in the conventional cell
Cell: a = 9.178 Å
Cr ×48 at 0.3845 0.6075 0.3384; neighbours 4 N at 1.95–2.01 Å, 3 Cr at 2.55–2.59 Å
N ×8 at 0.2500 0.7500 0.2500; neighbours 6 Cr at 1.97 Å
N ×24 at 0.7500 0.5455 0.0000; neighbours 6 Cr at 1.95–2.01 Å
Volume 48.3 Å³ per formula unit, formation energy -38 kcal/mol

## Crystal structures of Na2CrO4 (±1.1 kcal/mol)

1) P-1, 105.4 Å³ per formula unit, energy above the lowest 6.6 kcal/mol; a = 5.562 Å, b = 5.767 Å, c = 7.522 Å, α = 79.6 °, β = 73.9 °, γ = 65.7 °
   Na (0.194, 0.270, 0.132): 6 O at 2.32–2.49 Å
   Na (0.789, 0.779, 0.414): 5 O at 2.30–2.43 Å
   Cr (0.412, 0.701, 0.236): 4 O at 1.63–1.66 Å
   O (0.325, 0.842, 0.042): 1 Cr at 1.63 Å, 2 Na at 2.44–2.49 Å
   O (0.745, 0.549, 0.192): 1 Cr at 1.65 Å, 3 Na at 2.32–2.46 Å
   O (0.330, 0.926, 0.376): 1 Cr at 1.66 Å, 3 Na at 2.30–2.47 Å
   O (0.248, 0.509, 0.330): 1 Cr at 1.66 Å, 3 Na at 2.33–2.35 Å
2) Cmcm, 94.8 Å³ per formula unit, energy above the lowest 0.0 kcal/mol; a = 5.832 Å, b = 9.172 Å, c = 7.091 Å
   Na (0.000, 0.315, 0.250): 6 O at 2.29–2.97 Å
   Na (0.000, 0.000, 0.000): 6 O at 2.34–2.40 Å
   Cr (0.000, 0.646, 0.250): 4 O at 1.64–1.66 Å
   O (0.000, 0.250, 0.562): 1 Cr at 1.64 Å, 2 Na at 2.29–2.34 Å
   O (0.731, 0.040, 0.250): 1 Cr at 1.66 Å, 4 Na at 2.40–2.97 Å
3) R-3, 104.5 Å³ per formula unit, energy above the lowest 5.0 kcal/mol; a = 14.794 Å, c = 9.922 Å
   Na (0.578, 0.700, 0.742): 5 O at 2.26–2.60 Å
   Na (0.605, 0.483, 0.737): 6 O at 2.31–2.77 Å
   Cr (0.623, 0.524, 0.082): 4 O at 1.64 Å
   O (0.861, 0.733, 0.875): 1 Cr at 1.66 Å, 3 Na at 2.31–2.58 Å
   O (0.707, 0.661, 0.686): 1 Cr at 1.64 Å, 2 Na at 2.32–2.34 Å
   O (0.602, 0.440, 0.960): 1 Cr at 1.65 Å, 3 Na at 2.31–2.77 Å
   O (0.510, 0.410, 0.529): 1 Cr at 1.65 Å, 3 Na at 2.26–2.60 Å

## Relaxed crystal structures (±0.7 kcal/mol per atom)

### NaCr4O12
Space group P-1 (No. 2), 68 atoms in the conventional cell
Cell: a = 8.433 Å, b = 8.437 Å, c = 15.521 Å, α = 74.82 °, β = 74.65 °, γ = 89.96 °
Na ×2 at 0.8750 0.1258 0.7496; neighbours 8 O at 2.39–2.55 Å
Na ×2 at 0.6205 0.3764 0.2496; neighbours 8 O at 2.42–2.52 Å
Cr ×2 at 0.8396 0.0984 0.0906; neighbours 4 O at 1.59–1.78 Å
Cr ×2 at 0.5957 0.0704 0.5927; neighbours 4 O at 1.59–1.78 Å
Cr ×2 at 0.9050 0.1526 0.4040; neighbours 4 O at 1.60–1.84 Å
Cr ×2 at 0.3374 0.3245 0.0895; neighbours 4 O at 1.59–1.79 Å
Cr ×2 at 0.4314 0.1791 0.9092; neighbours 4 O at 1.59–1.74 Å
Cr ×2 at 0.0573 0.5938 0.0977; neighbours 4 O at 1.60–1.84 Å
Cr ×2 at 0.1749 0.4270 0.4097; neighbours 4 O at 1.59–1.79 Å
Cr ×2 at 0.3203 0.3430 0.5898; neighbours 4 O at 1.58–1.74 Å
O ×2 at 0.0208 0.0280 0.3599; neighbours 1 Cr at 1.60 Å, 1 Na at 2.39 Å
O ×2 at 0.2235 0.1732 0.1637; neighbours 1 Cr at 1.59 Å, 1 Na at 2.55 Å
O ×2 at 0.9684 0.2404 0.0001; neighbours 2 Cr at 1.70–1.84 Å
O ×2 at 0.7071 0.1832 0.1543; neighbours 1 Cr at 1.59 Å, 1 Na at 2.46 Å
O ×2 at 0.5142 0.0953 0.3493; neighbours 1 Cr at 1.59 Å, 1 Na at 2.48 Å
O ×2 at 0.7416 0.0304 0.5032; neighbours 2 Cr at 1.70–1.84 Å
O ×2 at 0.8201 0.2761 0.3354; neighbours 1 Cr at 1.60 Å, 1 Na at 2.43 Å
O ×2 at 0.6753 0.1401 0.6588; neighbours 1 Cr at 1.59 Å, 1 Na at 2.45 Å
O ×2 at 0.4560 0.3980 0.1361; neighbours 1 Cr at 1.59 Å, 1 Na at 2.49 Å
O ×2 at 0.0527 0.0109 0.8499; neighbours 1 Cr at 1.59 Å, 1 Na at 2.46 Å
O ×2 at 0.0215 0.2724 0.4519; neighbours 2 Cr at 1.71–1.82 Å
O ×2 at 0.2685 0.0284 0.9539; neighbours 2 Cr at 1.74–1.78 Å
O ×2 at 0.4711 0.2216 0.5464; neighbours 2 Cr at 1.74–1.78 Å
O ×2 at 0.2186 0.4737 0.0483; neighbours 2 Cr at 1.71–1.82 Å
O ×2 at 0.5946 0.1038 0.8635; neighbours 1 Cr at 1.59 Å, 1 Na at 2.52 Å
O ×2 at 0.8873 0.4831 0.1426; neighbours 1 Cr at 1.60 Å, 1 Na at 2.42 Å
O ×2 at 0.1726 0.2275 0.6656; neighbours 1 Cr at 1.58 Å, 1 Na at 2.53 Å
O ×2 at 0.3239 0.3812 0.3352; neighbours 1 Cr at 1.59 Å, 1 Na at 2.51 Å
O ×2 at 0.2520 0.4647 0.5000; neighbours 2 Cr at 1.73–1.79 Å
O ×2 at 0.6054 0.5393 0.3635; neighbours 1 Cr at 1.59 Å, 1 Na at 2.49 Å
O ×2 at 0.8947 0.4067 0.6365; neighbours 1 Cr at 1.59 Å, 1 Na at 2.53 Å
O ×2 at 0.6106 0.6755 0.1679; neighbours 1 Cr at 1.59 Å, 1 Na at 2.52 Å
O ×2 at 0.8794 0.3248 0.8341; neighbours 1 Cr at 1.60 Å, 1 Na at 2.39 Å
O ×2 at 0.5347 0.7491 0.0017; neighbours 2 Cr at 1.73–1.79 Å
Volume 256.2 Å³ per formula unit, formation energy -644 kcal/mol

---

### Na3CrO4
Space group Pnma (No. 62), 32 atoms in the conventional cell
Cell: a = 12.118 Å, b = 7.093 Å, c = 5.500 Å
Na ×8 at 0.1640 0.9952 0.2873; neighbours 4 O at 2.21–2.32 Å
Na ×4 at 0.0723 0.7500 0.7248; neighbours 4 O at 2.25–2.37 Å
Cr ×4 at 0.4100 0.7500 0.2992; neighbours 4 O at 1.70 Å
O ×4 at 0.4032 0.7500 0.6081; neighbours 1 Cr at 1.70 Å, 3 Na at 2.21–2.25 Å
O ×8 at 0.3464 0.5482 0.2028; neighbours 1 Cr at 1.71 Å, 3 Na at 2.28–2.34 Å
O ×4 at 0.0438 0.7500 0.2986; neighbours 1 Cr at 1.71 Å, 3 Na at 2.27–2.37 Å
Volume 118.2 Å³ per formula unit, formation energy -361 kcal/mol

---

### NaCrO2
Space group R-3m (No. 166), 12 atoms in the conventional cell
Cell: a = 2.969 Å, c = 15.837 Å
Na ×3 at 0.6667 0.3333 0.8333; neighbours 6 O at 2.34 Å
Cr ×3 at 0.3333 0.6667 0.6667; neighbours 6 O at 2.01 Å
O ×6 at 0.3333 0.6667 0.9339; neighbours 3 Cr at 2.01 Å, 3 Na at 2.34 Å
Volume 40.3 Å³ per formula unit, formation energy -209 kcal/mol

---

### Na2Cr4O13
Space group Pc (No. 7), 38 atoms in the conventional cell
Cell: a = 8.549 Å, b = 7.027 Å, c = 8.799 Å, β = 95.05 °
Na ×2 at 0.9383 0.3829 0.2401; neighbours 8 O at 2.40–2.98 Å
Na ×2 at 0.1864 0.9001 0.4026; neighbours 7 O at 2.48–2.90 Å
Cr ×2 at 0.9019 0.9067 0.1146; neighbours 4 O at 1.61–1.83 Å
Cr ×2 at 0.5579 0.9450 0.1637; neighbours 4 O at 1.58–1.75 Å
Cr ×2 at 0.5750 0.5956 0.4108; neighbours 4 O at 1.58–1.78 Å
Cr ×2 at 0.2374 0.5823 0.0319; neighbours 4 O at 1.61–1.81 Å
O ×2 at 0.9128 0.7334 0.2358; neighbours 1 Cr at 1.62 Å, 2 Na at 2.47–2.90 Å
O ×2 at 0.8809 0.1722 0.4425; neighbours 1 Cr at 1.61 Å, 1 Na at 2.40 Å
O ×2 at 0.7358 0.0586 0.1510; neighbours 2 Cr at 1.73–1.83 Å, 1 Na at 2.93 Å
O ×2 at 0.7322 0.4221 0.0208; neighbours 1 Cr at 1.59 Å, 1 Na at 2.51 Å
O ×2 at 0.5865 0.4496 0.2764; neighbours 1 Cr at 1.58 Å
O ×2 at 0.5411 0.7922 0.0315; neighbours 1 Cr at 1.58 Å
O ×2 at 0.5614 0.8337 0.3421; neighbours 2 Cr at 1.75–1.78 Å
O ×2 at 0.4146 0.0897 0.1429; neighbours 1 Cr at 1.59 Å, 1 Na at 2.75 Å
O ×2 at 0.4098 0.5589 0.5031; neighbours 2 Cr at 1.71–1.81 Å
O ×2 at 0.2569 0.6785 0.1991; neighbours 1 Cr at 1.61 Å, 1 Na at 2.49 Å
O ×2 at 0.2069 0.2560 0.4022; neighbours 1 Cr at 1.62 Å, 2 Na at 2.51–2.74 Å
O ×2 at 0.0914 0.4343 0.0203; neighbours 1 Cr at 1.62 Å, 3 Na at 2.46–2.98 Å
O ×2 at 0.0571 0.0400 0.1395; neighbours 1 Cr at 1.62 Å, 3 Na at 2.48–2.79 Å
Volume 263.3 Å³ per formula unit, formation energy -747 kcal/mol